Crystal structures (computed, machine-learned potential, ±5 kJ/mol per atom)

### TlCu3Se2
Space group C2/m (No. 12), 24 atoms in the conventional cell
Cell: a = 14.997 Å, b = 3.937 Å, c = 8.433 Å, β = 111.52 °
Tl ×4; neighbours 7 Se at 3.30–3.49 Å
Cu ×4; neighbours 4 Se at 2.40–2.73 Å
Cu ×4; neighbours 3 Se at 2.38–2.50 Å
Cu ×4; neighbours 3 Se at 2.44–2.47 Å
Se ×4; neighbours 4 Cu at 2.38–2.51 Å, 4 Tl at 3.30 Å
Se ×4; neighbours 6 Cu at 2.40–2.73 Å, 3 Tl at 3.35–3.49 Å
Volume 115.8 Å³ per formula unit, formation energy -174 kJ/mol

---

### CaWO2
Space group P1 (No. 1), 16 atoms in the conventional cell
Cell: a = 3.070 Å, b = 8.211 Å, c = 8.220 Å, α = 88.19 °, β = 79.69 °, γ = 79.31 °
Ca ×1; neighbours 7 O at 2.29–2.54 Å
Ca ×1; neighbours 7 O at 2.28–2.57 Å
Ca ×1; neighbours 7 O at 2.29–2.58 Å
Ca ×1; neighbours 7 O at 2.29–2.50 Å
W ×1; neighbours 4 O at 2.04–2.22 Å, 4 W at 2.62–2.83 Å
W ×1; neighbours 4 O at 2.05–2.20 Å, 4 W at 2.63–2.81 Å
W ×1; neighbours 4 O at 2.03–2.54 Å, 4 W at 2.60–2.83 Å
W ×1; neighbours 4 O at 2.07–2.43 Å, 4 W at 2.60–2.81 Å
O ×1; neighbours 3 W at 2.07–2.43 Å, 3 Ca at 2.35–2.57 Å
O ×1; neighbours 3 W at 2.09–2.54 Å, 3 Ca at 2.39–2.50 Å
O ×1; neighbours 3 W at 2.15–2.20 Å, 3 Ca at 2.44–2.58 Å
O ×1; neighbours 3 W at 2.08–2.22 Å, 3 Ca at 2.50–2.54 Å
O ×1; neighbours 1 W at 2.04 Å, 4 Ca at 2.28–2.38 Å
O ×1; neighbours 1 W at 2.05 Å, 4 Ca at 2.29–2.37 Å
O ×1; neighbours 1 W at 2.07 Å, 4 Ca at 2.29–2.36 Å
O ×1; neighbours 1 W at 2.03 Å, 4 Ca at 2.29–2.41 Å
Volume 50.1 Å³ per formula unit, formation energy -883 kJ/mol

---

### RuBr3
Space group Pmmn (No. 59), 16 atoms in the conventional cell
Cell: a = 5.824 Å, b = 11.121 Å, c = 6.429 Å
Ru ×4; neighbours 6 Br at 2.46–2.51 Å, 1 Ru at 2.67 Å
Br ×2; neighbours 2 Ru at 2.51 Å
Br ×2; neighbours 2 Ru at 2.46 Å
Br ×4; neighbours 2 Ru at 2.51 Å
Br ×4; neighbours 2 Ru at 2.46 Å
Volume 104.1 Å³ per formula unit, formation energy -138 kJ/mol

---

### Li2CuP3O9
Space group P2_12_12_1 (No. 19), 60 atoms in the conventional cell
Cell: a = 8.004 Å, b = 9.365 Å, c = 9.375 Å
Li ×4; neighbours 4 O at 1.92–1.97 Å
Li ×4; neighbours 4 O at 1.84–2.12 Å
Cu ×4; neighbours 3 O at 1.95–2.26 Å
P ×4; neighbours 4 O at 1.47–1.60 Å
P ×4; neighbours 4 O at 1.48–1.61 Å
P ×4; neighbours 4 O at 1.49–1.59 Å
O ×4; neighbours 2 P at 1.59 Å
O ×4; neighbours 1 P at 1.48 Å, 1 Li at 1.96 Å, 1 Cu at 2.26 Å
O ×4; neighbours 1 P at 1.48 Å, 2 Li at 1.97–2.12 Å
O ×4; neighbours 2 P at 1.57–1.60 Å
O ×4; neighbours 1 P at 1.49 Å, 1 Cu at 1.98 Å, 1 Li at 2.01 Å
O ×4; neighbours 1 P at 1.49 Å, 1 Li at 1.95 Å, 1 Cu at 1.95 Å
O ×4; neighbours 1 P at 1.49 Å, 2 Li at 1.92–1.94 Å
O ×4; neighbours 1 P at 1.47 Å, 1 Li at 1.84 Å
O ×4; neighbours 2 P at 1.59–1.61 Å
Volume 175.7 Å³ per formula unit, formation energy -3339 kJ/mol

---

### CrH6CN3ClO3
Space group Pnma (No. 62), 60 atoms in the conventional cell
Cell: a = 5.895 Å, b = 7.538 Å, c = 14.615 Å
Cr ×4; neighbours 3 O at 1.61 Å, 1 Cl at 2.21 Å
H ×8; neighbours 1 N at 1.01 Å
H ×8; neighbours 1 N at 1.01 Å
H ×8; neighbours 1 N at 1.01 Å
C ×4; neighbours 3 N at 1.33 Å
N ×8; neighbours 2 H at 1.01 Å, 1 C at 1.33 Å
N ×4; neighbours 2 H at 1.01 Å, 1 C at 1.33 Å
Cl ×4; neighbours 1 Cr at 2.21 Å
O ×4; neighbours 1 Cr at 1.62 Å
O ×8; neighbours 1 Cr at 1.61 Å
Volume 162.4 Å³ per formula unit, formation energy -1033 kJ/mol

---

### CaBC
Space group P6_3/mmc (No. 194), 6 atoms in the conventional cell
Cell: a = 2.967 Å, c = 8.080 Å
Ca ×2; neighbours 6 B at 2.65 Å, 6 C at 2.65 Å, 8 Ca at 2.97–4.04 Å
B ×2; neighbours 3 C at 1.71 Å, 6 Ca at 2.65 Å
C ×2; neighbours 3 B at 1.71 Å, 6 Ca at 2.65 Å
Volume 30.8 Å³ per formula unit, formation energy -27 kJ/mol

---

### Na3SO4F
Space group P-43m (No. 215), 9 atoms in the conventional cell
Cell: a = 5.709 Å
Na ×3; neighbours 4 O at 2.34 Å
S ×1; neighbours 4 O at 1.47 Å
O ×4; neighbours 1 S at 1.47 Å, 3 Na at 2.34 Å
F ×1
Volume 186.1 Å³ per formula unit, formation energy -1648 kJ/mol

---

### Er6Ti4Al43
Space group P6_3/mcm (No. 193), 106 atoms in the conventional cell
Cell: a = 10.981 Å, c = 17.680 Å
Er ×12; neighbours 15 Al at 3.04–3.48 Å, 1 Er at 3.46 Å, 1 Ti at 3.48 Å
Ti ×2; neighbours 12 Al at 2.68–2.84 Å
Ti ×6; neighbours 10 Al at 2.60–2.71 Å, 2 Er at 3.48 Å
Al ×12; neighbours 1 Ti at 2.67 Å, 7 Al at 2.74–2.83 Å, 2 Er at 3.07 Å
Al ×12; neighbours 2 Ti at 2.68 Å, 9 Al at 2.72–2.96 Å, 1 Er at 3.48 Å
Al ×12; neighbours 6 Al at 2.73–2.83 Å, 4 Er at 3.10–3.38 Å
Al ×6; neighbours 2 Ti at 2.60 Å, 10 Al at 2.79–2.89 Å
Al ×8; neighbours 9 Al at 2.71–2.83 Å, 3 Er at 3.23 Å
Al ×12; neighbours 9 Al at 2.73–2.98 Å, 1 Ti at 2.84 Å, 2 Er at 3.24 Å
Al ×24; neighbours 1 Ti at 2.71 Å, 7 Al at 2.71–3.02 Å, 2 Er at 3.04–3.31 Å
Volume 923.1 Å³ per formula unit, formation energy -1811 kJ/mol